Mixtures of solids and their lowest-energy products at 0 K (calculated, machine-learned potential)

TcS2 + 2 Sr → Tc + 2 SrS   -7.87 ± 0.17 eV
UCl6 + SbCl5: no products of lower energy found
3 NiO + 2 Tb → 3 Ni + Tb2O3   -11.89 ± 0.16 eV


TcS2 + As2S3: no products of lower energy found

2 Ho2S3 + 3 Hf = Hf2S + HfS + 4 HoS
Formation energies (kcal/mol): Ho2S3 -276; Hf 0; Hf2S -84; HfS -80; HoS -105.
ΔE = 1×(-84) + 1×(-80) + 4×(-105) − 2×(-276) − 3×(0) = -32 ± 10 kcal/mol

PBr3 + 3 Ag = P + 3 AgBr
Formation energies (kcal/mol): PBr3 -37.78; Ag 0.00; P 0.00; AgBr -22.45.
ΔE = 1×(0.00) + 3×(-22.45) − 1×(-37.78) − 3×(0.00) ≈ -30 ± 3 kcal/mol

BI3 + 3 Tl = B + 3 TlI
Formation energies (kcal/mol): BI3 -9.5; Tl 0.0; B 0.0; TlI -29.5.
ΔE = 1×(0.0) + 3×(-29.5) − 1×(-9.5) − 3×(0.0) ≈ -79 ± 3 kcal/mol

IrTe2 + Ru = Ir + RuTe2
Formation energies (kcal/mol): IrTe2 -22.6; Ru 0.0; Ir 0.0; RuTe2 -30.2.
ΔE = 1×(0.0) + 1×(-30.2) − 1×(-22.6) − 1×(0.0) ≈ -8 ± 4 kcal/mol

BF3 + Lu = B + LuF3
Formation energies (kcal/mol): BF3 -279; Lu 0; B 0; LuF3 -402.
ΔE = 1×(0) + 1×(-402) − 1×(-279) − 1×(0) = -123 ± 2 kcal/mol

16 MnO + 8 Re2O7 = 3 Mn3O4 + 2 ReO2 + 7 MnRe2O8
Formation energies (kcal/mol): MnO -94; Re2O7 -308; Mn3O4 -339; ReO2 -107; MnRe2O8 -437.
ΔE = 3×(-339) + 2×(-107) + 7×(-437) − 16×(-94) − 8×(-308) = -322 ± 15 kcal/mol

15 CuBr2 + 6 Nb = Cu + 14 CuBr + 2 Nb3Br8
Formation energies (kcal/mol): CuBr2 -29.72; Nb 0.00; Cu 0.00; CuBr -23.47; Nb3Br8 -275.24.
ΔE = 1×(0.00) + 14×(-23.47) + 2×(-275.24) − 15×(-29.72) − 6×(0.00) ≈ -433 ± 18 kcal/mol


Crystal structures of ScZrTc2 (±0.6 kcal/mol)

a) Fm-3m, 68.5 Å³ per formula unit, energy above the lowest 0.0 kcal/mol
   Zr: 8 Tc at 2.81 Å, 6 Sc at 3.25 Å
   Sc: 8 Tc at 2.81 Å, 6 Zr at 3.25 Å
   Tc: 4 Sc at 2.81 Å, 4 Zr at 2.81 Å, 6 Tc at 3.25 Å

b) P4/mmm, 68.6 Å³ per formula unit, energy above the lowest 0.1 kcal/mol
   Zr: 8 Tc at 2.81 Å, 4 Sc at 3.25 Å, 2 Zr at 3.25 Å
   Sc: 8 Tc at 2.81 Å, 4 Zr at 3.25 Å, 2 Sc at 3.25 Å
   Tc: 4 Sc at 2.81 Å, 4 Zr at 2.81 Å, 6 Tc at 3.25 Å


Crystal structures of TiTc2Sn (±7 meV/atom)

1) Imm2, 63.0 Å³ per formula unit, relative energy 31 meV/atom
   Ti: 8 Tc at 2.70–3.20 Å, 4 Sn at 2.89–3.03 Å, 2 Ti at 3.23 Å
   Tc: 4 Sn at 2.69 Å, 4 Ti at 2.70–3.20 Å, 6 Tc at 2.71–3.23 Å
   Tc: 4 Ti at 2.70 Å, 6 Tc at 2.71–3.23 Å, 4 Sn at 2.82–3.09 Å
   Sn: 8 Tc at 2.69–3.09 Å, 4 Ti at 2.89–3.03 Å, 2 Sn at 3.23 Å
2) Fm-3m, 62.9 Å³ per formula unit, relative energy 0 meV/atom
   Ti: 8 Tc at 2.73 Å, 6 Sn at 3.16 Å
   Tc: 4 Sn at 2.73 Å, 4 Ti at 2.73 Å, 6 Tc at 3.16 Å
   Sn: 8 Tc at 2.73 Å, 6 Ti at 3.16 Å


Relaxed crystal structures (±0.05 eV per atom)

### TaTc2Ge
Space group Fm-3m (No. 225), 16 atoms in the conventional cell
Cell: a = 6.188 Å
Ta ×4 at 0.0000 0.0000 0.0000; neighbours 8 Tc at 2.68 Å, 6 Ge at 3.09 Å
Tc ×8 at 0.7500 0.7500 0.7500; neighbours 4 Ge at 2.68 Å, 4 Ta at 2.68 Å, 6 Tc at 3.09 Å
Ge ×4 at 0.0000 0.0000 0.5000; neighbours 8 Tc at 2.68 Å, 6 Ta at 3.09 Å
Volume 59.2 Å³ per formula unit, formation energy -1.52 eV per formula unit
Same arrangement of atoms: V2CrRu, OsCoAl2, DyAg2In, Yb2PtAg

### KHCO2
Space group Cmcm (No. 63), 20 atoms in the conventional cell
Cell: a = 5.828 Å, b = 6.696 Å, c = 6.838 Å
K ×4 at 0.0000 0.0000 0.5000; neighbours 8 O at 2.78–2.92 Å
H ×4 at 0.5000 0.0622 0.2500; neighbours 1 C at 1.10 Å
C ×4 at 0.5000 0.8976 0.2500; neighbours 1 H at 1.10 Å, 2 O at 1.26 Å
O ×8 at 0.3083 0.8112 0.2500; neighbours 1 C at 1.26 Å, 4 K at 2.78–2.92 Å
Volume 66.7 Å³ per formula unit, formation energy -7.22 eV per formula unit


Ti2TTc in Fm-3m (No. 225): T = Mn, Co, Ni and Zn (±1.2 kcal/mol per atom)

- Ti2MnTc: a 6.128 Å, volume per formula unit 57.5 Å³, T–Ti distance 2.65 Å, energy of formation -29 kcal/mol
- Ti2CoTc: a 6.065 Å, volume per formula unit 55.8 Å³, T–Ti distance 2.63 Å, energy of formation -46 kcal/mol
- Ti2NiTc: a 6.091 Å, volume per formula unit 56.5 Å³, T–Ti distance 2.64 Å, energy of formation -43 kcal/mol
- Ti2ZnTc: a 6.230 Å, volume per formula unit 60.5 Å³, T–Ti distance 2.70 Å, energy of formation -30 kcal/mol